## Solid-state reactions, energies at 0 K (calculated)

2 CsBr + SrS → Cs2S + SrBr2
Formation energies (kJ/mol): CsBr -400; SrS -480; Cs2S -361; SrBr2 -710.
ΔE = 1×(-361) + 1×(-710) − 2×(-400) − 1×(-480) = 209 ± 13 kJ/mol

2 Sc2Se3 + 3 HfI4 → 4 ScI3 + 3 HfSe2
Formation energies (kJ/mol): Sc2Se3 -950.3; HfI4 -496.3; ScI3 -501.3; HfSe2 -444.5.
ΔE = 4×(-501.3) + 3×(-444.5) − 2×(-950.3) − 3×(-496.3) ≈ 51 ± 70 kJ/mol

2 CsI + BaO → Cs2O + BaI2
Formation energies (kJ/mol): CsI -348; BaO -553; Cs2O -339; BaI2 -610.
ΔE = 1×(-339) + 1×(-610) − 2×(-348) − 1×(-553) = 300 ± 10 kJ/mol

GaN + YF3 → GaF3 + YN
Formation energies (kJ/mol): GaN -132; YF3 -1734; GaF3 -1135; YN -372.
ΔE = 1×(-1135) + 1×(-372) − 1×(-132) − 1×(-1734) = 359 ± 20 kJ/mol

3 Li2O + 2 GaBr3 → 6 LiBr + Ga2O3
Formation energies (kJ/mol): Li2O -601.0; GaBr3 -373.4; LiBr -344.7; Ga2O3 -1098.8.
ΔE = 6×(-344.7) + 1×(-1098.8) − 3×(-601.0) − 2×(-373.4) ≈ -617 ± 30 kJ/mol

SrBr2 + BaS → SrS + BaBr2
Formation energies (kJ/mol): SrBr2 -710; BaS -473; SrS -480; BaBr2 -747.
ΔE = 1×(-480) + 1×(-747) − 1×(-710) − 1×(-473) = -44 ± 11 kJ/mol

Cs2S + 2 AgF → 2 CsF + Ag2S
Formation energies (kJ/mol): Cs2S -361; AgF -204; CsF -555; Ag2S -30.
ΔE = 2×(-555) + 1×(-30) − 1×(-361) − 2×(-204) = -371 ± 15 kJ/mol

2 LiBr + Rb2S → Li2S + 2 RbBr
Formation energies (kJ/mol): LiBr -345; Rb2S -351; Li2S -447; RbBr -389.
ΔE = 1×(-447) + 2×(-389) − 2×(-345) − 1×(-351) = -184 ± 15 kJ/mol

2 NaCl + BeBr2 → 2 NaBr + BeCl2
Formation energies (kJ/mol): NaCl -413; BeBr2 -354; NaBr -355; BeCl2 -501.
ΔE = 2×(-355) + 1×(-501) − 2×(-413) − 1×(-354) = -31 ± 5 kJ/mol

2 LiCl + Ag2O → Li2O + 2 AgCl
Formation energies (kJ/mol): LiCl -410.0; Ag2O -34.8; Li2O -601.0; AgCl -127.5.
ΔE = 1×(-601.0) + 2×(-127.5) − 2×(-410.0) − 1×(-34.8) ≈ -1 ± 11 kJ/mol